## Relaxed crystal structures (computed, machine-learned potential, ±0.03 eV/atom)

### Li3Co4MnO8
Space group P-1 (No. 2), 16 atoms in the conventional cell
Cell: a = 5.705 Å, b = 5.783 Å, c = 5.846 Å, α = 119.13 °, β = 118.90 °, γ = 90.43 °
Li ×1 at 0.0000 0.5000 0.0000
Li ×1 at 0.5000 0.0000 0.5000
Li ×1 at 0.0000 0.0000 0.5000
Mn ×1 at 0.0000 0.5000 0.5000
Co ×1 at 0.5000 0.5000 0.0000
Co ×1 at 0.0000 0.0000 0.0000
Co ×1 at 0.5000 0.5000 0.5000
Co ×1 at 0.5000 0.0000 0.0000
O ×2 at 0.2484 0.7275 0.5004
O ×2 at 0.7754 0.2753 0.0467
O ×2 at 0.7530 0.7269 0.4994
O ×2 at 0.2732 0.2698 0.0438
Volume 139.8 Å³ per formula unit, formation energy -1.696 eV/atom

---

### Li5Co2MnO8
Space group P-1 (No. 2), 16 atoms in the conventional cell
Cell: a = 4.930 Å, b = 5.597 Å, c = 5.608 Å, α = 60.14 °, β = 73.45 °, γ = 73.13 °
Li ×2 at 0.4987 0.2561 0.2505
Li ×2 at 0.5038 0.2698 0.7330
Li ×1 at 0.0000 0.5000 0.5000
Mn ×1 at 0.0000 0.0000 0.0000
Co ×1 at 0.0000 0.0000 0.5000
Co ×1 at 0.0000 0.5000 0.0000
O ×2 at 0.7790 0.3574 0.3643
O ×2 at 0.7721 0.3607 0.8860
O ×2 at 0.7758 0.8877 0.3628
O ×2 at 0.7791 0.8723 0.8695
Volume 126.6 Å³ per formula unit, formation energy -1.890 eV/atom

---

### Li7Co3Mn2O12
Space group Pm (No. 6), 24 atoms in the conventional cell
Cell: a = 5.754 Å, b = 2.815 Å, c = 12.660 Å, β = 102.11 °
Li ×1 at 0.1919 0.0000 0.3550
Li ×1 at 0.0133 0.5000 0.5167
Li ×1 at 0.8104 0.0000 0.6557
Li ×1 at 0.6566 0.5000 0.8222
Li ×1 at 0.4961 0.0000 0.9904
Li ×1 at 0.3417 0.5000 0.1785
Li ×1 at 0.4956 0.5000 0.5095
Mn ×1 at 0.0008 0.0000 0.9921
Mn ×1 at 0.8275 0.5000 0.1634
Co ×1 at 0.6657 0.0000 0.3582
Co ×1 at 0.3345 0.0000 0.6658
Co ×1 at 0.1682 0.5000 0.8305
O ×1 at 0.7604 0.0000 0.4983
O ×1 at 0.5584 0.5000 0.6700
O ×1 at 0.3889 0.0000 0.8269
O ×1 at 0.2281 0.5000 0.9896
O ×1 at 0.0542 0.0000 0.1488
O ×1 at 0.8940 0.5000 0.3086
O ×1 at 0.6057 0.0000 0.1529
O ×1 at 0.4244 0.5000 0.3302
O ×1 at 0.2565 0.0000 0.5188
O ×1 at 0.1113 0.5000 0.6796
O ×1 at 0.9421 0.0000 0.8400
O ×1 at 0.7734 0.5000 0.9983
Volume 200.5 Å³ per formula unit, formation energy -1.860 eV/atom

---

### Li7CoMn4O12
Space group Pm (No. 6), 24 atoms in the conventional cell
Cell: a = 5.053 Å, b = 2.819 Å, c = 14.334 Å, β = 91.75 °
Li ×1 at 0.1736 0.0000 0.8382
Li ×1 at 0.5166 0.0000 0.4824
Li ×1 at 0.8107 0.0000 0.1783
Li ×1 at 0.6666 0.5000 0.8387
Li ×1 at 0.0486 0.5000 0.4717
Li ×1 at 0.2915 0.5000 0.1859
Li ×1 at 0.1743 0.0000 0.3342
Mn ×1 at 0.9855 0.5000 0.0017
Mn ×1 at 0.6668 0.5000 0.3339
Mn ×1 at 0.4847 0.0000 0.0016
Mn ×1 at 0.8430 0.0000 0.6654
Co ×1 at 0.3420 0.5000 0.6666
O ×1 at 0.8535 0.0000 0.9191
O ×1 at 0.1661 0.0000 0.5983
O ×1 at 0.5073 0.0000 0.2602
O ×1 at 0.3519 0.5000 0.9190
O ×1 at 0.6678 0.5000 0.5983
O ×1 at 0.9604 0.5000 0.2572
O ×1 at 0.5189 0.0000 0.7368
O ×1 at 0.8289 0.0000 0.4095
O ×1 at 0.1262 0.0000 0.0775
O ×1 at 0.0160 0.5000 0.7376
O ×1 at 0.3733 0.5000 0.4120
O ×1 at 0.6259 0.5000 0.0760
Volume 204.1 Å³ per formula unit, formation energy -2.043 eV/atom